# Relaxed crystal structures (calculated, machine-learned potential, ±1.2 kcal/mol per atom)

### Bi2B8O15
Space group P2_1 (No. 4), 50 atoms in the conventional cell
Cell: a = 4.304 Å, b = 21.756 Å, c = 6.457 Å, β = 105.34 °
Bi ×2 at 0.8609 0.3539 0.6751
Bi ×2 at 0.6458 0.2153 0.8993
B ×2 at 0.4180 0.0115 0.5589
B ×2 at 0.4400 0.0390 0.2086
B ×2 at 0.7033 0.1016 0.5074
B ×2 at 0.8969 0.2117 0.4858
B ×2 at 0.3164 0.2139 0.2691
B ×2 at 0.3905 0.8553 0.9072
B ×2 at 0.8102 0.8525 0.6920
B ×2 at 0.3532 0.9698 0.8994
O ×2 at 0.3145 0.0026 0.3404
O ×2 at 0.6197 0.0589 0.6424
O ×2 at 0.6212 0.0897 0.2891
O ×2 at 0.8594 0.1524 0.5931
O ×2 at 0.2147 0.2142 0.4506
O ×2 at 0.8728 0.2567 0.6507
O ×2 at 0.1370 0.2085 0.0631
O ×2 at 0.6438 0.2189 0.2853
O ×2 at 0.1366 0.8470 0.7071
O ×2 at 0.6321 0.8596 0.4858
O ×2 at 0.3628 0.8123 0.0757
O ×2 at 0.7073 0.8501 0.8721
O ×2 at 0.3596 0.9166 0.0045
O ×2 at 0.3127 0.9699 0.6799
O ×2 at 0.3879 0.0261 0.9979
Volume 291.6 Å³ per formula unit, formation energy -1392 kcal/mol

### Mg3Tb
Space group P6_3/mmc (No. 194), 8 atoms in the conventional cell
Cell: a = 6.644 Å, c = 5.171 Å
Tb ×2 at 0.3333 0.6667 0.7500
Mg ×6 at 0.3259 0.1629 0.7500
Volume 98.8 Å³ per formula unit, formation energy -8 kcal/mol